## Relaxed crystal structure (calculated, ±0.03 eV per atom)

K2CaCuN6O12
Space group Fmmm (No. 69), 88 atoms in the conventional cell
Cell: a = 10.164 Å, b = 10.184 Å, c = 10.625 Å
K ×8 at 0.2500 0.7500 0.7500; neighbours 12 O at 2.96–3.04 Å
Ca ×4 at 0.5000 0.0000 0.0000; neighbours 12 O at 2.57–2.63 Å
Cu ×4 at 0.5000 0.5000 0.0000; neighbours 4 N at 2.03 Å
N ×8 at 0.0000 0.2995 0.5000; neighbours 2 O at 1.24 Å, 1 Cu at 2.04 Å
N ×8 at 0.0000 0.0000 0.7830; neighbours 2 O at 1.25 Å
N ×8 at 0.7002 0.0000 0.5000; neighbours 2 O at 1.24 Å, 1 Cu at 2.03 Å
O ×16 at 0.7361 0.0000 0.9001; neighbours 1 N at 1.24 Å, 1 Ca at 2.62 Å, 2 K at 3.01 Å
O ×16 at 0.0000 0.8961 0.7201; neighbours 1 N at 1.25 Å, 1 Ca at 2.57 Å, 2 K at 2.96 Å
O ×16 at 0.3955 0.7638 0.0000; neighbours 1 N at 1.24 Å, 1 Ca at 2.63 Å, 2 K at 3.04 Å
Volume 274.9 Å³ per formula unit, formation energy -18.53 eV per formula unit

---

## Relaxed crystal structure (±5 kJ/mol per atom)

Rb28Mg9In51
Space group Pm (No. 6), 88 atoms in the conventional cell
Cell: a = 9.977 Å, b = 35.222 Å, c = 9.986 Å, β = 119.64 °
Rb ×2 at 0.0009 0.3433 0.6090; neighbours 8 In at 3.68–4.22 Å, 9 Rb at 4.07–5.36 Å
Rb ×2 at 0.9996 0.8428 0.6081; neighbours 8 In at 3.67–4.19 Å, 9 Rb at 4.11–5.37 Å
Rb ×2 at 0.2509 0.4067 0.9967; neighbours 9 In at 3.70–4.00 Å, 2 Mg at 3.84–3.97 Å, 5 Rb at 4.08–4.36 Å
Rb ×2 at 0.2528 0.9062 0.0001; neighbours 9 In at 3.66–3.97 Å, 2 Mg at 3.89–3.91 Å, 5 Rb at 4.11–4.39 Å
Rb ×2 at 0.0001 0.5934 0.2511; neighbours 9 In at 3.71–3.98 Å, 2 Mg at 3.87–3.89 Å, 5 Rb at 4.11–4.40 Å
Rb ×2 at 0.9956 0.0922 0.2478; neighbours 10 In at 3.73–4.01 Å, 1 Mg at 3.82 Å, 5 Rb at 4.09–4.36 Å
Rb ×2 at 0.3331 0.7499 0.6657; neighbours 9 In at 3.92–4.13 Å, 6 Rb at 4.47–4.51 Å
Rb ×2 at 0.6096 0.8428 0.0011; neighbours 8 In at 3.67–4.24 Å, 9 Rb at 4.08–5.37 Å
Rb ×2 at 0.3921 0.6573 0.3917; neighbours 8 In at 3.69–4.19 Å, 9 Rb at 4.11–5.35 Å
Rb ×2 at 0.3914 0.8425 0.3928; neighbours 8 In at 3.69–4.21 Å, 9 Rb at 4.12–5.34 Å
Rb ×2 at 0.7478 0.4065 0.7445; neighbours 9 In at 3.71–4.01 Å, 2 Mg at 3.83–3.97 Å, 5 Rb at 4.07–4.40 Å
Rb ×2 at 0.7462 0.0925 0.7506; neighbours 10 In at 3.73–4.00 Å, 1 Mg at 3.82 Å, 5 Rb at 4.08–4.39 Å
Rb ×2 at 0.6657 0.7499 0.3334; neighbours 9 In at 3.92–4.12 Å, 6 Rb at 4.47–4.52 Å
Rb ×2 at 0.6089 0.6570 0.0005; neighbours 8 In at 3.67–4.19 Å, 9 Rb at 4.11–5.36 Å
Mg ×1 at 0.3014 0.0000 0.8225; neighbours 8 In at 3.01–3.23 Å, 2 Mg at 3.09–3.13 Å, 2 Rb at 3.89 Å
Mg ×1 at 0.1777 0.5000 0.4783; neighbours 8 In at 3.00–3.22 Å, 2 Mg at 3.07–3.15 Å, 2 Rb at 3.89 Å
Mg ×1 at 0.1708 0.0000 0.4660; neighbours 9 In at 2.98–3.29 Å, 1 Mg at 3.13 Å, 2 Rb at 3.82 Å
Mg ×1 at 0.5358 0.5000 0.7071; neighbours 9 In at 2.97–3.26 Å, 1 Mg at 3.15 Å, 2 Rb at 3.83 Å
Mg ×1 at 0.4650 0.5000 0.1718; neighbours 9 In at 2.96–3.26 Å, 1 Mg at 3.15 Å, 2 Rb at 3.84 Å
Mg ×1 at 0.4810 0.0000 0.1789; neighbours 8 In at 3.01–3.23 Å, 2 Mg at 3.09–3.12 Å, 2 Rb at 3.91 Å
Mg ×1 at 0.7051 0.0000 0.5347; neighbours 9 In at 2.99–3.29 Å, 1 Mg at 3.12 Å, 2 Rb at 3.82 Å
Mg ×1 at 0.9992 0.5000 0.8285; neighbours 6 In at 2.96–3.06 Å, 4 Rb at 3.97 Å
Mg ×1 at 0.8240 0.5000 0.3003; neighbours 8 In at 3.00–3.24 Å, 2 Mg at 3.07–3.15 Å, 2 Rb at 3.87 Å
In ×2 at 0.9995 0.4489 0.5912; neighbours 3 Mg at 2.98–3.12 Å, 4 In at 3.19–3.29 Å, 4 Rb at 3.71–3.85 Å
In ×2 at 0.0062 0.9487 0.5974; neighbours 4 In at 2.96–3.18 Å, 3 Mg at 3.13–3.29 Å, 4 Rb at 3.73–3.89 Å
In ×2 at 0.9992 0.2058 0.2832; neighbours 4 In at 2.98–3.11 Å, 6 Rb at 3.67–4.01 Å
In ×1 at 0.3021 0.5000 0.8231; neighbours 4 Mg at 3.03–3.07 Å, 6 In at 3.12–3.29 Å, 2 Rb at 3.86 Å
In ×2 at 0.3367 0.5764 0.6682; neighbours 4 In at 3.11–3.21 Å, 2 Mg at 3.22–3.25 Å, 6 Rb at 3.82–4.20 Å
In ×2 at 0.3320 0.0767 0.6614; neighbours 4 In at 3.12–3.19 Å, 2 Mg at 3.23–3.25 Å, 6 Rb at 3.81–4.24 Å
In ×2 at 1.0000 0.6794 0.9999; neighbours 6 In at 2.98–3.24 Å, 6 Rb at 3.93–4.01 Å
In ×2 at 1.0000 0.1790 0.9999; neighbours 6 In at 2.99–3.25 Å, 6 Rb at 3.92–4.01 Å
In ×1 at 0.1694 0.5000 0.1734; neighbours 3 In at 2.94–2.97 Å, 3 Mg at 2.96–3.00 Å, 4 Rb at 3.95–4.00 Å
In ×1 at 0.1740 0.0000 0.1694; neighbours 4 In at 2.93–3.05 Å, 2 Mg at 2.98–3.02 Å, 4 Rb at 3.96 Å
In ×2 at 0.2068 0.7501 0.2067; neighbours 6 In at 2.97–3.25 Å, 4 Rb at 3.75–4.11 Å
In ×1 at 0.5137 0.0000 0.6889; neighbours 3 Mg at 2.99–3.02 Å, 7 In at 3.10–3.35 Å, 2 Rb at 3.87 Å
In ×2 at 0.4058 0.4493 0.4106; neighbours 4 In at 2.97–3.17 Å, 3 Mg at 3.14–3.26 Å, 4 Rb at 3.71–3.92 Å
In ×2 at 0.4094 0.9487 0.4024; neighbours 4 In at 2.96–3.17 Å, 3 Mg at 3.14–3.29 Å, 4 Rb at 3.73–3.90 Å
In ×2 at 0.2837 0.7060 0.9994; neighbours 4 In at 2.98–3.10 Å, 6 Rb at 3.67–3.98 Å
In ×2 at 0.2835 0.2059 0.9993; neighbours 4 In at 2.97–3.10 Å, 6 Rb at 3.67–3.96 Å
In ×2 at 0.7173 0.7061 0.7174; neighbours 4 In at 2.98–3.10 Å, 6 Rb at 3.69–3.98 Å
In ×2 at 0.7176 0.7941 0.7178; neighbours 4 In at 2.98–3.10 Å, 6 Rb at 3.69–4.00 Å
In ×1 at 0.6977 0.5000 0.5200; neighbours 4 Mg at 3.01–3.08 Å, 6 In at 3.12–3.27 Å, 2 Rb at 3.87 Å
In ×2 at 0.6631 0.5764 0.3308; neighbours 4 In at 3.11–3.21 Å, 2 Mg at 3.22–3.25 Å, 6 Rb at 3.83–4.22 Å
In ×2 at 0.6713 0.0766 0.3383; neighbours 4 In at 3.11–3.19 Å, 2 Mg at 3.23–3.25 Å, 6 Rb at 3.81–4.21 Å
In ×1 at 0.0039 0.0000 0.8313; neighbours 4 In at 2.93–3.01 Å, 2 Mg at 2.99–3.01 Å, 4 Rb at 3.97 Å
In ×2 at 0.5939 0.4493 0.0044; neighbours 4 In at 2.97–3.19 Å, 3 Mg at 3.13–3.26 Å, 4 Rb at 3.70–3.91 Å
In ×2 at 0.5872 0.0516 0.9991; neighbours 5 In at 2.97–3.36 Å, 2 Mg at 3.09 Å, 4 Rb at 3.66–3.85 Å
In ×2 at 0.0009 0.2500 0.7921; neighbours 6 In at 2.98–3.25 Å, 4 Rb at 3.75–4.12 Å
In ×1 at 0.8256 0.0000 0.3103; neighbours 3 Mg at 3.00–3.02 Å, 7 In at 3.10–3.36 Å, 2 Rb at 3.86 Å
In ×2 at 0.7925 0.7500 0.0009; neighbours 6 In at 2.98–3.25 Å, 4 Rb at 3.74–4.13 Å
In ×1 at 0.8307 0.5000 0.0031; neighbours 3 In at 2.94–2.97 Å, 3 Mg at 2.96–3.00 Å, 4 Rb at 3.96–4.01 Å
In ×1 at 0.8223 0.0000 0.9986; neighbours 6 In at 2.97–3.10 Å, 4 Rb at 3.93 Å
In ×2 at 0.9993 0.7060 0.2836; neighbours 4 In at 2.98–3.11 Å, 6 Rb at 3.68–3.98 Å
Volume 3049.9 Å³ per formula unit, formation energy -1391 kJ/mol